Mg6NiFeO8 polymorphs (computed, machine-learned potential, ±2 kcal/mol)

1) P4/mmm, 148.0 Å³ per formula unit, relative energy 0.0 kcal/mol; a = 4.196 Å, c = 8.406 Å
   Mg: 6 O at 2.08–2.12 Å
   Fe: 6 O at 2.10–2.14 Å
   Ni: 6 O at 2.07–2.10 Å
   O: 0 to 2 Ni at 2.07–2.10 Å, 4 to 6 Mg at 2.08–2.12 Å, 0 to 2 Fe at 2.10–2.14 Å
2) P4/mmm, 148.0 Å³ per formula unit, relative energy 1.0 kcal/mol; a = 4.195 Å, c = 8.410 Å
   Mg: 6 O at 2.06–2.11 Å
   Fe: 6 O at 2.10–2.14 Å
   Ni: 6 O at 2.10 Å
   O: 2 to 6 Mg at 2.06–2.11 Å, 0 to 2 Fe at 2.10–2.14 Å, 0 to 2 Ni at 2.10 Å

Mg6NiMnO8 polymorphs (±10 kJ/mol)

A) P4/mmm, 150.0 Å³ per formula unit, energy above the lowest 4.1 kJ/mol
   Mg: 6 O at 2.05–2.12 Å
   Mn: 6 O at 2.11–2.17 Å
   Ni: 6 O at 2.10 Å
   O: 2 to 6 Mg at 2.05–2.12 Å, 0 to 2 Mn at 2.11–2.17 Å, 0 to 2 Ni at 2.10 Å
B) P4/mmm, 150.0 Å³ per formula unit, energy above the lowest 0.0 kJ/mol
   Mg: 6 O at 2.08–2.14 Å
   Mn: 6 O at 2.11–2.16 Å
   Ni: 6 O at 2.05–2.11 Å
   O: 0 to 2 Ni at 2.05–2.11 Å, 4 to 6 Mg at 2.08–2.14 Å, 0 to 2 Mn at 2.11–2.16 Å

Mg6Si5 polymorphs (±7 meV/atom)

A) P1, 209.6 Å³ per formula unit, energy above the lowest 0 meV/atom
   Mg: 4 to 7 Si at 2.50–3.13 Å, 3 to 8 Mg at 2.99–3.49 Å
   Si: 0 to 4 Si at 2.29–2.53 Å, 4 to 9 Mg at 2.50–3.13 Å

B) Pm, 208.4 Å³ per formula unit, energy above the lowest 1 meV/atom
   Mg: 4 to 8 Si at 2.56–3.12 Å, 3 to 8 Mg at 2.99–3.48 Å
   Si: 0 to 4 Si at 2.31–2.48 Å, 4 to 9 Mg at 2.56–3.12 Å

C) Cm, 214.7 Å³ per formula unit, energy above the lowest 77 meV/atom
   Mg: 1 to 8 Si at 2.64–3.06 Å, 2 to 9 Mg at 3.01–3.52 Å
   Si: 2 to 4 Si at 2.36–2.63 Å, 2 to 7 Mg at 2.64–3.06 Å

D) P1, 213.7 Å³ per formula unit, energy above the lowest 65 meV/atom
   Mg: 2 to 7 Si at 2.61–3.12 Å, 2 to 9 Mg at 2.91–3.52 Å
   Si: 1 to 3 Si at 2.34–2.56 Å, 4 to 8 Mg at 2.61–3.12 Å